# Crystal structures (calculated, from a machine-learned potential, ±1.5 kcal/mol per atom)

### Tm2Fe2Si2C
Space group C2/m (No. 12), 14 atoms in the conventional cell
Cell: a = 10.451 Å, b = 3.874 Å, c = 6.628 Å, β = 129.26 °
Tm ×4 at 0.5607 0.0000 0.2924; neighbours 2 C at 2.52 Å, 6 Si at 2.96–3.50 Å, 6 Fe at 3.01–3.18 Å, 6 Tm at 3.23–3.87 Å
Fe ×4 at 0.2041 0.0000 0.0985; neighbours 1 C at 1.79 Å, 3 Si at 2.28–2.31 Å, 2 Fe at 2.82 Å, 6 Tm at 3.01–3.18 Å
Si ×4 at 0.6552 0.5000 0.7057; neighbours 3 Fe at 2.28–2.31 Å, 1 Si at 2.60 Å, 6 Tm at 2.96–3.50 Å
C ×2 at 0.0000 0.0000 0.0000; neighbours 2 Fe at 1.79 Å, 4 Tm at 2.52 Å
Volume 103.9 Å³ per formula unit, formation energy -111 kcal/mol

### TmFe2SiC
Space group Cmcm (No. 63), 20 atoms in the conventional cell
Cell: a = 3.665 Å, b = 10.456 Å, c = 6.741 Å
Tm ×4 at 0.0000 0.4530 0.2500; neighbours 4 C at 2.54 Å, 3 Si at 2.93–2.94 Å, 10 Fe at 3.05–3.26 Å, 4 Tm at 3.51–3.66 Å
Fe ×8 at 0.0000 0.1658 0.0611; neighbours 1 C at 1.78 Å, 3 Si at 2.34 Å, 3 Fe at 2.55–2.67 Å, 5 Tm at 3.05–3.26 Å
Si ×4 at 0.5000 0.2327 0.2500; neighbours 6 Fe at 2.34 Å, 3 Tm at 2.93–2.94 Å
C ×4 at 0.0000 0.0000 0.0000; neighbours 2 Fe at 1.78 Å, 4 Tm at 2.54 Å
Volume 64.6 Å³ per formula unit, formation energy -58 kcal/mol

### UFe2SiC
Space group Cmcm (No. 63), 20 atoms in the conventional cell
Cell: a = 3.712 Å, b = 10.572 Å, c = 6.678 Å
U ×4 at 0.5000 0.4454 0.2500; neighbours 4 C at 2.56 Å, 5 Si at 2.96–3.80 Å, 10 Fe at 3.01–3.25 Å, 4 U at 3.53–3.71 Å
Fe ×8 at 0.5000 0.1663 0.0575; neighbours 1 C at 1.80 Å, 3 Si at 2.34 Å, 3 Fe at 2.57–2.68 Å, 5 U at 3.01–3.25 Å
Si ×4 at 0.0000 0.2254 0.2500; neighbours 6 Fe at 2.34 Å, 5 U at 2.96–3.80 Å
C ×4 at 0.5000 0.0000 0.0000; neighbours 2 Fe at 1.80 Å, 4 U at 2.56 Å
Volume 65.5 Å³ per formula unit, formation energy -48 kcal/mol

### U6Fe16Si7C
Space group Fm-3m (No. 225), 120 atoms in the conventional cell
Cell: a = 11.653 Å
U ×24 at 0.0000 0.0000 0.7111; neighbours 1 C at 2.46 Å, 8 Fe at 2.80–2.92 Å, 5 Si at 2.95–3.37 Å, 8 U at 3.48–4.76 Å
Fe ×32 at 0.1222 0.8778 0.1222; neighbours 4 Si at 2.47–2.54 Å, 6 Fe at 2.52–2.85 Å, 3 U at 2.80 Å
Fe ×32 at 0.3249 0.8249 0.8249; neighbours 3 Si at 2.38 Å, 6 Fe at 2.47–2.52 Å, 3 U at 2.92 Å
Si ×24 at 0.7500 0.7500 0.0000; neighbours 8 Fe at 2.38–2.54 Å, 4 U at 2.95 Å
Si ×4 at 0.0000 0.5000 0.5000; neighbours 8 Fe at 2.47 Å, 6 U at 3.37 Å
C ×4 at 0.5000 0.0000 0.0000; neighbours 6 U at 2.46 Å
Volume 395.6 Å³ per formula unit, formation energy -269 kcal/mol